Relaxed crystal structures (calculated, ±5 kJ/mol per atom)

### Mg7Ga
Space group P-6m2 (No. 187), 8 atoms in the conventional cell
Cell: a = 6.259 Å, c = 5.087 Å
Mg ×3 at 0.1672 0.3344 0.5000
Mg ×3 at 0.8314 0.1686 0.0000
Mg ×1 at 0.3333 0.6667 0.0000
Ga ×1 at 0.6667 0.3333 0.5000
Volume 172.6 Å³ per formula unit, formation energy −20 kJ/mol

### MnPd3Si2
Space group Pm (No. 6), 18 atoms in the conventional cell
Cell: a = 6.443 Å, b = 3.501 Å, c = 11.179 Å, β = 90.33 °
Mn ×1 at 0.9001 0.5000 0.4942
Mn ×1 at 0.4043 0.5000 0.0043
Mn ×1 at 0.7912 0.5000 0.2019
Si ×1 at 0.0055 0.0000 0.3283
Si ×1 at 0.5102 0.0000 0.8253
Si ×1 at 0.4903 0.0000 0.1725
Si ×1 at 0.0059 0.0000 0.6751
Si ×1 at 0.9917 0.5000 0.9958
Si ×1 at 0.4867 0.5000 0.4997
Pd ×1 at 0.3139 0.5000 0.7015
Pd ×1 at 0.2979 0.5000 0.3009
Pd ×1 at 0.8078 0.5000 0.8006
Pd ×1 at 0.7287 0.0000 0.0019
Pd ×1 at 0.2239 0.0000 0.5039
Pd ×1 at 0.6350 0.0000 0.3718
Pd ×1 at 0.1440 0.0000 0.8729
Pd ×1 at 0.1228 0.0000 0.1252
Pd ×1 at 0.6407 0.0000 0.6242
Volume 84.0 Å³ per formula unit, formation energy −345 kJ/mol

Relaxed crystal structures (±0.05 eV per atom)

### HAsPCl3OF6
Space group Pnma (No. 62), 52 atoms in the conventional cell
Cell: a = 12.800 Å, b = 8.289 Å, c = 8.149 Å
As ×4 at 0.5631 0.7500 0.3084
P ×4 at 0.7754 0.7500 0.7702
H ×4 at 0.9013 0.7500 0.9543
Cl ×4 at 0.8808 0.7500 0.5991
Cl ×8 at 0.6874 0.5608 0.7462
O ×4 at 0.8235 0.7500 0.9406
F ×4 at 0.4339 0.7500 0.2477
F ×4 at 0.5181 0.7500 0.5134
F ×4 at 0.6037 0.7500 0.1082
F ×4 at 0.6886 0.7500 0.3806
F ×8 at 0.5615 0.5430 0.3127
Volume 216.1 Å³ per formula unit, formation energy -23.67 eV per formula unit

### Ba3In2UO9
Space group Immm (No. 71), 60 atoms in the conventional cell
Cell: a = 5.977 Å, b = 8.480 Å, c = 17.990 Å
Ba ×4 at 0.0000 0.7725 0.5000
Ba ×8 at 0.5000 0.2373 0.6562
U ×4 at 0.0000 0.5000 0.6679
In ×2 at 0.0000 0.0000 0.0000
In ×4 at 0.0000 0.0000 0.6662
In ×2 at 0.5000 0.0000 0.5000
O ×4 at 0.0000 0.2451 0.0000
O ×8 at 0.0000 0.2564 0.6684
O ×8 at 0.2447 0.5000 0.5872
O ×8 at 0.7448 0.0000 0.7512
O ×8 at 0.2498 0.5000 0.9150
Volume 228.0 Å³ per formula unit, formation energy -43.77 eV per formula unit

### Dy2Mo3O12
Space group Pba2 (No. 32), 68 atoms in the conventional cell
Cell: a = 10.270 Å, b = 10.312 Å, c = 10.592 Å
Dy ×4 at 0.0078 0.6874 0.4740
Dy ×4 at 0.3123 0.5046 0.9997
Mo ×4 at 0.4972 0.7937 0.0944
Mo ×4 at 0.2952 0.5126 0.3805
Mo ×4 at 0.2585 0.7572 0.7374
O ×4 at 0.0067 0.8732 0.0463
O ×4 at 0.3089 0.5102 0.2160
O ×4 at 0.1805 0.8751 0.8308
O ×4 at 0.1121 0.8873 0.4474
O ×4 at 0.3430 0.6673 0.4314
O ×4 at 0.3782 0.8317 0.6437
O ×4 at 0.3726 0.9937 0.4257
O ×4 at 0.1170 0.6156 0.0161
O ×4 at 0.1461 0.6791 0.6376
O ×4 at 0.3331 0.6438 0.8381
O ×4 at 0.3393 0.8460 0.0579
O ×4 at 0.0248 0.6952 0.2574
Volume 280.4 Å³ per formula unit, formation energy -44.63 eV per formula unit

### Dy3Cu4Si4
Space group Immm (No. 71), 22 atoms in the conventional cell
Cell: a = 4.119 Å, b = 6.508 Å, c = 13.608 Å
Dy ×4 at 0.0000 0.5000 0.3699
Dy ×2 at 0.0000 0.0000 0.5000
Cu ×8 at 0.5000 0.1900 0.3319
Si ×4 at 0.5000 0.3155 0.5000
Si ×4 at 0.0000 0.0000 0.2843
Volume 182.4 Å³ per formula unit, formation energy -7.35 eV per formula unit

### ScFe6Ge6
Space group P6/mmm (No. 191), 13 atoms in the conventional cell
Cell: a = 5.041 Å, c = 8.056 Å
Sc ×1 at 0.0000 0.0000 0.0000
Fe ×6 at 0.5000 0.0000 0.2491
Ge ×2 at 0.3333 0.6667 0.5000
Ge ×2 at 0.3333 0.6667 0.0000
Ge ×2 at 0.0000 0.0000 0.6575
Volume 177.3 Å³ per formula unit, formation energy -3.40 eV per formula unit
Same arrangement of atoms: YCr6Ge6, DyCo6Ge6, HoMn6Ge6, HfMn6Ge6

### Pd2AgAu
Space group R3m (No. 160), 12 atoms in the conventional cell
Cell: a = 2.797 Å, c = 27.525 Å
Ag ×3 at 0.3333 0.6667 0.6683
Pd ×3 at 0.6667 0.3333 0.8320
Pd ×3 at 0.0000 0.0000 0.7511
Au ×3 at 0.3333 0.6667 0.9153
Volume 62.2 Å³ per formula unit, formation energy -0.19 eV per formula unit

### SiS2
Space group P2_1/c (No. 14), 12 atoms in the conventional cell
Cell: a = 6.181 Å, b = 7.745 Å, c = 5.828 Å, β = 104.33 °
Si ×4 at 0.1241 0.3644 0.6197
S ×4 at 0.2276 0.6075 0.5119
S ×4 at 0.2547 0.1397 0.4943
Volume 67.6 Å³ per formula unit, formation energy -2.36 eV per formula unit

### LiNiPO4
Space group P-1 (No. 2), 84 atoms in the conventional cell
Cell: a = 7.309 Å, b = 8.272 Å, c = 14.224 Å, α = 90.71 °, β = 91.89 °, γ = 90.81 °
Li ×2 at 0.3339 0.0785 0.5952
Li ×2 at 0.1651 0.0916 0.2398
Li ×2 at 0.3349 0.1065 0.9124
Li ×2 at 0.8626 0.4110 0.5807
Li ×2 at 0.6495 0.4382 0.2609
Li ×2 at 0.8215 0.4188 0.9123
Ni ×2 at 0.0606 0.2550 0.0789
Ni ×2 at 0.9462 0.2649 0.4046
Ni ×2 at 0.0724 0.2471 0.7390
Ni ×2 at 0.6175 0.2191 0.7308
Ni ×2 at 0.4577 0.2516 0.0820
Ni ×2 at 0.5544 0.2500 0.4167
P ×2 at 0.7691 0.0569 0.5927
P ×2 at 0.7628 0.0971 0.2310
P ×2 at 0.7449 0.1028 0.9295
P ×2 at 0.2548 0.3900 0.5630
P ×2 at 0.2635 0.4208 0.2658
P ×2 at 0.2330 0.4480 0.9077
O ×2 at 0.4227 0.9762 0.3668
O ×2 at 0.1104 0.0817 0.3797
O ×2 at 0.2444 0.0747 0.0380
O ×2 at 0.9377 0.1228 0.1785
O ×2 at 0.5982 0.0883 0.1629
O ×2 at 0.2219 0.0601 0.7125
O ×2 at 0.7530 0.0958 0.4874
O ×2 at 0.7536 0.0958 0.8208
O ×2 at 0.5660 0.1798 0.9580
O ×2 at 0.7407 0.2323 0.3078
O ×2 at 0.8381 0.2124 0.6491
O ×2 at 0.9024 0.2103 0.9659
O ×2 at 0.4048 0.2783 0.5294
O ×2 at 0.2271 0.2884 0.8502
O ×2 at 0.2595 0.2857 0.1901
O ×2 at 0.0703 0.3321 0.5218
O ×2 at 0.2511 0.3789 0.6705
O ×2 at 0.2669 0.4024 0.0122
O ×2 at 0.0894 0.4242 0.3232
O ×2 at 0.7126 0.4178 0.7857
O ×2 at 0.4300 0.4019 0.3320
O ×2 at 0.7257 0.4298 0.4633
O ×2 at 0.6167 0.4400 0.1272
O ×2 at 0.9525 0.4718 0.1058
Volume 71.6 Å³ per formula unit, formation energy -15.67 eV per formula unit